Relaxed crystal structures (calculated, ±5 kJ/mol per atom)

Ba3Zn5Lu2O11
Space group F-43m (No. 216), 168 atoms in the conventional cell
Cell: a = 13.422 Å
Ba ×24 at 0.5000 0.0000 0.2946; neighbours 9 O at 2.76–3.23 Å
Lu ×16 at 0.3363 0.1637 0.1637; neighbours 6 O at 2.19–2.26 Å
Zn ×24 at 0.2500 0.9174 0.2500; neighbours 4 O at 1.95–2.02 Å
Zn ×16 at 0.5833 0.9167 0.9167; neighbours 4 O at 1.93 Å
O ×48 at 0.4993 0.1657 0.1657; neighbours 2 Zn at 1.93–1.95 Å, 1 Lu at 2.19 Å, 2 Ba at 2.82 Å
O ×16 at 0.6684 0.8316 0.3316; neighbours 3 Lu at 2.26 Å, 3 Ba at 3.23 Å
O ×16 at 0.3421 0.6579 0.1579; neighbours 3 Zn at 2.02 Å, 3 Ba at 3.06 Å
O ×4 at 0.5000 0.0000 0.0000; neighbours 4 Zn at 1.94 Å
O ×4 at 0.5000 0.0000 0.5000; neighbours 6 Ba at 2.76 Å
Volume 302.3 Å³ per formula unit, formation energy -5407 kJ/mol

SrCe2S4
Space group I-42d (No. 122), 28 atoms in the conventional cell
Cell: a = 8.662 Å, c = 8.645 Å
Sr ×4 at 0.0000 0.5000 0.2500; neighbours 8 S at 2.95–3.12 Å
Ce ×8 at 0.8719 0.2500 0.6250; neighbours 8 S at 2.86–3.08 Å
S ×16 at 0.0757 0.6734 0.9429; neighbours 4 Ce at 2.86–3.08 Å, 2 Sr at 2.95–3.12 Å
Volume 162.1 Å³ per formula unit, formation energy -1674 kJ/mol
Same arrangement of atoms: BaPr2Se4, PbDy2S4, SrLa2Se4, La2SmS4

Li9Ni3Mn12O32
Space group P1 (No. 1), 56 atoms in the conventional cell
Cell: a = 8.089 Å, b = 8.090 Å, c = 8.143 Å, α = 90.21 °, β = 90.12 °, γ = 90.27 °
Li ×1 at 0.8729 0.9942 0.7515; neighbours 4 O at 1.91–1.98 Å
Li ×1 at 0.6296 0.7549 1.0000; neighbours 4 O at 1.89–1.98 Å
Li ×1 at 0.6237 0.2545 0.5001; neighbours 4 O at 1.92 Å
Li ×1 at 0.3768 0.4966 0.7456; neighbours 4 O at 1.90–1.98 Å
Li ×1 at 0.3702 0.0006 0.2481; neighbours 4 O at 1.90–1.93 Å
Li ×1 at 0.1273 0.2476 0.0061; neighbours 4 O at 1.91–1.98 Å
Li ×1 at 0.1211 0.7485 0.4979; neighbours 4 O at 1.92–1.94 Å
Li ×1 at 0.0003 0.8746 0.1261; neighbours 6 O at 2.06–2.08 Å
Li ×1 at 0.8791 0.5028 0.2507; neighbours 4 O at 1.93–1.94 Å
Mn ×1 at 0.7531 0.3737 0.8779; neighbours 6 O at 1.87–1.93 Å
Mn ×1 at 0.7503 0.1244 0.1309; neighbours 6 O at 1.83–1.95 Å, 2 Mn at 2.81 Å
Mn ×1 at 0.7501 0.8772 0.3726; neighbours 6 O at 1.84–1.96 Å, 2 Mn at 2.81 Å
Mn ×1 at 0.5014 0.3763 0.1273; neighbours 6 O at 1.86–1.94 Å
Mn ×1 at 0.4998 0.6293 0.3708; neighbours 6 O at 1.88–1.93 Å
Mn ×1 at 0.4985 0.8775 0.6189; neighbours 6 O at 1.86–1.92 Å
Mn ×1 at 0.2513 0.6279 0.1217; neighbours 6 O at 1.84–1.95 Å
Mn ×1 at 0.2488 0.8726 0.8751; neighbours 6 O at 1.83–1.96 Å, 1 Mn at 2.82 Å
Mn ×1 at 0.2478 0.1229 0.6225; neighbours 6 O at 1.87–1.94 Å
Mn ×1 at 0.0036 0.6238 0.8775; neighbours 6 O at 1.86–1.96 Å, 1 Mn at 2.82 Å
Mn ×1 at 0.9995 0.3715 0.6281; neighbours 6 O at 1.86–1.94 Å
Mn ×1 at 0.9963 0.1226 0.3760; neighbours 6 O at 1.85–1.97 Å, 2 Mn at 2.81 Å
Ni ×1 at 0.7504 0.6251 0.6245; neighbours 6 O at 2.03–2.05 Å
Ni ×1 at 0.5009 0.1240 0.8752; neighbours 6 O at 1.90–2.07 Å
Ni ×1 at 0.2480 0.3765 0.3745; neighbours 6 O at 2.04 Å
O ×1 at 0.7704 0.6062 0.8752; neighbours 2 Mn at 1.89 Å, 1 Li at 1.95 Å, 1 Ni at 2.05 Å
O ×1 at 0.7653 0.3731 0.6486; neighbours 2 Mn at 1.87–1.90 Å, 1 Li at 1.92 Å, 1 Ni at 2.05 Å
O ×1 at 0.7593 0.1154 0.3642; neighbours 3 Mn at 1.90–1.93 Å, 1 Li at 1.92 Å
O ×1 at 0.7463 0.8980 0.1441; neighbours 2 Mn at 1.83–1.87 Å, 2 Li at 1.89–2.07 Å
O ×1 at 0.7365 0.1358 0.8956; neighbours 1 Ni at 1.92 Å, 2 Mn at 1.92 Å, 1 Li at 1.98 Å
O ×1 at 0.7386 0.3646 0.1127; neighbours 3 Mn at 1.92–1.95 Å, 1 Li at 1.94 Å
O ×1 at 0.7336 0.6467 0.3749; neighbours 2 Mn at 1.87–1.90 Å, 1 Li at 1.94 Å, 1 Ni at 2.05 Å
O ×1 at 0.7279 0.8758 0.6073; neighbours 2 Mn at 1.86–1.92 Å, 1 Li at 1.91 Å, 1 Ni at 2.04 Å
O ×1 at 0.5171 0.3601 0.8898; neighbours 2 Mn at 1.91–1.94 Å, 1 Ni at 1.92 Å, 1 Li at 1.98 Å
O ×1 at 0.5138 0.1460 0.1270; neighbours 2 Mn at 1.87–1.92 Å, 1 Li at 1.92 Å, 1 Ni at 2.06 Å
O ×1 at 0.5088 0.8654 0.3859; neighbours 3 Mn at 1.90–1.96 Å, 1 Li at 1.93 Å
O ×1 at 0.4992 0.6433 0.6026; neighbours 2 Mn at 1.89 Å, 1 Li at 1.94 Å, 1 Ni at 2.05 Å
O ×1 at 0.4999 0.3976 0.3575; neighbours 2 Mn at 1.88 Å, 1 Li at 1.93 Å, 1 Ni at 2.05 Å
O ×1 at 0.4917 0.6137 0.1345; neighbours 3 Mn at 1.92–1.95 Å, 1 Li at 1.94 Å
O ×1 at 0.4896 0.8898 0.8535; neighbours 1 Ni at 1.90 Å, 2 Mn at 1.91–1.96 Å, 1 Li at 1.98 Å
O ×1 at 0.4796 0.1112 0.6223; neighbours 2 Mn at 1.88–1.90 Å, 1 Li at 1.92 Å, 1 Ni at 2.07 Å
O ×1 at 0.2720 0.3913 0.1257; neighbours 2 Mn at 1.86–1.92 Å, 1 Li at 1.91 Å, 1 Ni at 2.04 Å
O ×1 at 0.2662 0.6270 0.3512; neighbours 2 Mn at 1.87–1.90 Å, 1 Li at 1.94 Å, 1 Ni at 2.04 Å
O ×1 at 0.2614 0.8867 0.6360; neighbours 3 Mn at 1.92–1.95 Å, 1 Li at 1.94 Å
O ×1 at 0.2644 0.1082 0.8600; neighbours 2 Mn at 1.91–1.94 Å, 1 Ni at 1.92 Å, 1 Li at 1.98 Å
O ×1 at 0.2549 0.8583 0.0998; neighbours 2 Mn at 1.83–1.87 Å, 2 Li at 1.90–2.08 Å
O ×1 at 0.2423 0.6368 0.8844; neighbours 3 Mn at 1.91–1.93 Å, 1 Li at 1.94 Å
O ×1 at 0.2335 0.3536 0.6244; neighbours 2 Mn at 1.87–1.90 Å, 1 Li at 1.90 Å, 1 Ni at 2.05 Å
O ×1 at 0.2279 0.1249 0.3925; neighbours 2 Mn at 1.88 Å, 1 Li at 1.93 Å, 1 Ni at 2.05 Å
O ×1 at 0.0243 0.6221 0.1057; neighbours 2 Mn at 1.84–1.87 Å, 2 Li at 1.93–2.06 Å
O ×1 at 0.0200 0.8526 0.8724; neighbours 2 Mn at 1.86 Å, 2 Li at 1.93–2.08 Å
O ×1 at 0.0116 0.1341 0.6168; neighbours 3 Mn at 1.91–1.97 Å, 1 Li at 1.94 Å
O ×1 at 0.9983 0.3588 0.3997; neighbours 2 Mn at 1.86–1.92 Å, 1 Li at 1.94 Å, 1 Ni at 2.04 Å
O ×1 at 0.0001 0.6016 0.6429; neighbours 2 Mn at 1.86–1.92 Å, 1 Li at 1.94 Å, 1 Ni at 2.03 Å
O ×1 at 0.9877 0.3819 0.8654; neighbours 3 Mn at 1.90–1.96 Å, 1 Li at 1.94 Å
O ×1 at 0.9806 0.1283 0.1490; neighbours 2 Mn at 1.85–1.87 Å, 2 Li at 1.92–2.07 Å
O ×1 at 0.9765 0.8926 0.3775; neighbours 2 Mn at 1.84–1.87 Å, 2 Li at 1.92–2.06 Å
Volume 532.9 Å³ per formula unit, formation energy -10721 kJ/mol

PuS2O12
Space group C2 (No. 5), 60 atoms in the conventional cell
Cell: a = 12.650 Å, b = 5.114 Å, c = 14.025 Å, β = 111.49 °
Pu ×2 at 0.0000 0.4815 0.0000; neighbours 8 O at 1.77–2.56 Å
Pu ×2 at 0.0000 0.7702 0.5000; neighbours 8 O at 1.77–2.56 Å
S ×4 at 0.1936 0.2502 0.8828; neighbours 4 O at 1.44–1.49 Å
S ×4 at 0.3067 0.4995 0.6174; neighbours 4 O at 1.44–1.49 Å
O ×4 at 0.0138 0.7041 0.9087; neighbours 1 Pu at 1.77 Å
O ×4 at 0.5539 0.7535 0.1020; neighbours 1 Pu at 1.78 Å
O ×4 at 0.9861 0.5466 0.5909; neighbours 1 Pu at 1.77 Å
O ×4 at 0.9468 0.9985 0.3980; neighbours 1 Pu at 1.78 Å
O ×4 at 0.3139 0.2254 0.9056; neighbours 1 S at 1.44 Å, 1 Pu at 2.56 Å
O ×4 at 0.8290 0.2943 0.0230; neighbours 1 S at 1.47 Å, 1 Pu at 2.49 Å
O ×4 at 0.1867 0.5294 0.5952; neighbours 1 S at 1.44 Å, 1 Pu at 2.56 Å
O ×4 at 0.1716 0.9576 0.4770; neighbours 1 S at 1.46 Å, 1 Pu at 2.50 Å
O ×4 at 0.1262 0.0292 0.8215; neighbours 1 S at 1.49 Å
O ×4 at 0.8595 0.4521 0.1960; neighbours 1 S at 1.48 Å
O ×4 at 0.8761 0.2160 0.6803; neighbours 1 S at 1.49 Å
O ×4 at 0.1426 0.7920 0.3054; neighbours 1 S at 1.48 Å
Volume 211.0 Å³ per formula unit, formation energy -1417 kJ/mol

LiFeO2
Space group Pmmn (No. 59), 8 atoms in the conventional cell, origin choice 2
Cell: a = 2.935 Å, b = 4.019 Å, c = 6.026 Å
Li ×2 at 0.7500 0.2500 0.6033; neighbours 6 O at 2.02–2.30 Å
Fe ×2 at 0.7500 0.2500 0.1467; neighbours 6 O at 1.94–2.10 Å
O ×2 at 0.2500 0.2500 0.8981; neighbours 4 Fe at 2.03–2.10 Å, 2 Li at 2.30 Å
O ×2 at 0.2500 0.2500 0.3579; neighbours 2 Fe at 1.94 Å, 4 Li at 2.02–2.08 Å
Volume 35.5 Å³ per formula unit, formation energy -756 kJ/mol

Mg14MoC
Space group P1 (No. 1), 16 atoms in the conventional cell
Cell: a = 6.146 Å, b = 6.181 Å, c = 10.403 Å, α = 92.98 °, β = 97.25 °, γ = 119.26 °
Mg ×1 at 0.4231 0.9436 0.1364; neighbours 9 Mg at 2.97–3.33 Å, 2 Mo at 3.08 Å
Mg ×1 at 0.2389 0.9317 0.6071; neighbours 1 C at 2.17 Å, 9 Mg at 3.02–3.23 Å
Mg ×1 at 0.9079 0.4295 0.1320; neighbours 10 Mg at 2.96–3.47 Å, 2 Mo at 3.07–3.08 Å
Mg ×1 at 0.7790 0.4415 0.6423; neighbours 1 C at 2.17 Å, 10 Mg at 3.02–3.41 Å
Mg ×1 at 0.9138 0.9417 0.1336; neighbours 10 Mg at 2.99–3.46 Å, 2 Mo at 3.12 Å
Mg ×1 at 0.2875 0.4584 0.6377; neighbours 1 C at 2.17 Å, 10 Mg at 3.05–3.51 Å
Mg ×1 at 0.3360 0.1870 0.3636; neighbours 1 Mo at 2.86 Å, 11 Mg at 2.94–3.41 Å
Mg ×1 at 0.1814 0.0668 0.8957; neighbours 9 Mg at 2.96–3.28 Å, 1 Mo at 3.00 Å
Mg ×1 at 0.3218 0.6586 0.3731; neighbours 1 C at 2.21 Å, 10 Mg at 2.96–3.23 Å, 1 Mo at 2.99 Å
Mg ×1 at 0.1753 0.5511 0.9060; neighbours 1 Mo at 2.95 Å, 10 Mg at 2.96–3.23 Å
Mg ×1 at 0.8401 0.1652 0.4143; neighbours 1 C at 2.18 Å, 11 Mg at 3.02–3.41 Å
Mg ×1 at 0.6614 0.0339 0.8387; neighbours 11 Mg at 3.08–3.51 Å
Mg ×1 at 0.8166 0.6526 0.3718; neighbours 1 C at 2.21 Å, 10 Mg at 2.94–3.30 Å, 1 Mo at 2.95 Å
Mg ×1 at 0.6541 0.5458 0.9016; neighbours 1 Mo at 2.95 Å, 10 Mg at 2.96–3.28 Å
Mo ×1 at 0.4164 0.4415 0.1376; neighbours 12 Mg at 2.86–3.12 Å
C ×1 at 0.0468 0.5510 0.5084; neighbours 6 Mg at 2.17–2.21 Å
Volume 339.0 Å³ per formula unit, formation energy 292 kJ/mol


Relaxed crystal structure

Cs7In3As6
Space group P-1 (No. 2), 32 atoms in the conventional cell
Cell: a = 8.655 Å, b = 9.539 Å, c = 14.567 Å, α = 85.16 °, β = 85.56 °, γ = 87.70 °
Cs ×2 at 0.8156 0.8138 0.1267; neighbours 5 As at 3.57–4.40 Å, 3 In at 3.60–4.11 Å, 9 Cs at 3.83–5.77 Å
Cs ×2 at 0.2795 0.2633 0.2497; neighbours 6 As at 3.42–3.75 Å, 3 In at 3.50–3.79 Å, 8 Cs at 3.78–5.88 Å
Cs ×2 at 0.7484 0.5069 0.9825; neighbours 7 As at 3.57–4.47 Å, 10 Cs at 3.83–5.81 Å, 2 In at 4.07–4.19 Å
Cs ×2 at 0.6843 0.0864 0.8790; neighbours 4 As at 3.42–3.96 Å, 11 Cs at 3.95–5.74 Å, 3 In at 3.96–4.65 Å
Cs ×2 at 0.6911 0.6497 0.3990; neighbours 6 As at 3.57–4.28 Å, 2 In at 3.85–4.11 Å, 10 Cs at 3.95–5.88 Å
Cs ×2 at 0.7478 0.9844 0.5333; neighbours 4 As at 3.62–4.07 Å, 4 In at 3.63–3.97 Å, 9 Cs at 3.78–6.03 Å
Cs ×2 at 0.8400 0.3626 0.6373; neighbours 4 As at 3.62–4.47 Å, 2 In at 3.93–4.13 Å, 11 Cs at 4.05–6.03 Å
In ×2 at 0.9229 0.2673 0.3805; neighbours 3 As at 2.84–2.87 Å, 6 Cs at 3.50–4.13 Å
In ×2 at 0.9520 0.1788 0.1309; neighbours 3 As at 2.83–2.91 Å, 7 Cs at 3.59–4.65 Å
In ×2 at 0.6352 0.0325 0.2975; neighbours 3 As at 2.85–2.89 Å, 6 Cs at 3.60–4.17 Å
As ×2 at 0.6426 0.3970 0.2271; neighbours 4 As at 2.34–2.50 Å, 4 Cs at 3.42–4.40 Å
As ×2 at 0.4838 0.5965 0.1927; neighbours 1 As at 2.34 Å, 7 Cs at 3.42–3.81 Å
As ×2 at 0.9163 0.4476 0.2127; neighbours 1 As at 2.43 Å, 2 In at 2.87–2.91 Å, 6 Cs at 3.59–3.91 Å
As ×2 at 0.5936 0.2917 0.3875; neighbours 1 As at 2.48 Å, 2 In at 2.84–2.89 Å, 6 Cs at 3.53–4.47 Å
As ×2 at 0.6263 0.2017 0.1242; neighbours 1 As at 2.50 Å, 2 In at 2.83–2.88 Å, 6 Cs at 3.45–4.47 Å
As ×2 at 0.9644 0.0031 0.2998; neighbours 3 In at 2.85 Å, 7 Cs at 3.57–4.28 Å
Volume 597.0 Å³ per formula unit, formation energy -675 kJ/mol